## Crystal structures (computed, from a machine-learned potential, ±0.7 kcal/mol per atom)

Li2FeTiP3O12
Space group P2_1/c (No. 14), 76 atoms in the conventional cell
Cell: a = 8.510 Å, b = 8.596 Å, c = 14.614 Å, β = 125.34 °
Li ×4 at 0.9710 0.7822 0.1793; neighbours 4 O at 1.92–1.97 Å
Li ×4 at 0.5927 0.7215 0.8146; neighbours 4 O at 1.88–1.96 Å
Ti ×4 at 0.1428 0.9600 0.3895; neighbours 6 O at 1.85–2.01 Å
Fe ×4 at 0.3653 0.5343 0.6127; neighbours 6 O at 1.92–2.08 Å
P ×4 at 0.4580 0.2518 0.4980; neighbours 4 O at 1.50–1.55 Å
P ×4 at 0.7499 0.3915 0.8533; neighbours 4 O at 1.52–1.55 Å
P ×4 at 0.0430 0.1069 0.1474; neighbours 4 O at 1.51–1.55 Å
O ×4 at 0.5247 0.6436 0.5780; neighbours 1 P at 1.50 Å, 1 Fe at 1.94 Å
O ×4 at 0.3764 0.8671 0.4412; neighbours 1 P at 1.54 Å, 1 Ti at 1.85 Å
O ×4 at 0.0848 0.5975 0.1603; neighbours 1 P at 1.53 Å, 1 Li at 1.96 Å, 1 Ti at 2.01 Å
O ×4 at 0.7749 0.8832 0.8488; neighbours 1 P at 1.52 Å, 1 Li at 1.92 Å, 1 Fe at 2.05 Å
O ×4 at 0.2653 0.1629 0.4248; neighbours 1 P at 1.55 Å, 1 Ti at 1.94 Å, 1 Li at 1.97 Å
O ×4 at 0.4545 0.3352 0.5884; neighbours 1 P at 1.52 Å, 1 Li at 1.94 Å, 1 Fe at 1.99 Å
O ×4 at 0.8697 0.0543 0.0349; neighbours 1 P at 1.51 Å, 1 Fe at 1.92 Å
O ×4 at 0.8312 0.4266 0.9769; neighbours 1 P at 1.55 Å, 1 Ti at 1.86 Å
O ×4 at 0.0068 0.2682 0.1794; neighbours 1 P at 1.55 Å, 1 Li at 1.97 Å, 1 Ti at 1.97 Å
O ×4 at 0.6694 0.2268 0.8238; neighbours 1 P at 1.52 Å, 1 Li at 1.96 Å, 1 Fe at 2.00 Å
O ×4 at 0.5956 0.5116 0.7802; neighbours 1 P at 1.52 Å, 1 Li at 1.88 Å, 1 Fe at 2.08 Å
O ×4 at 0.0722 0.9871 0.2347; neighbours 1 P at 1.54 Å, 1 Li at 1.92 Å, 1 Ti at 1.99 Å
Volume 218.0 Å³ per formula unit, formation energy −1149 kcal/mol

LiFeVP4O14
Space group P1 (No. 1), 21 atoms in the conventional cell
Cell: a = 4.857 Å, b = 6.938 Å, c = 7.863 Å, α = 89.85 °, β = 88.63 °, γ = 73.95 °
Li ×1 at 0.2813 0.9338 0.1601; neighbours 4 O at 1.95–2.07 Å
V ×1 at 0.2134 0.2747 0.5125; neighbours 6 O at 1.81–2.00 Å
Fe ×1 at 0.8012 0.7200 0.9984; neighbours 6 O at 1.93–2.09 Å
P ×1 at 0.3845 0.5006 0.1949; neighbours 4 O at 1.50–1.59 Å
P ×1 at 0.2452 0.8907 0.7681; neighbours 4 O at 1.50–1.59 Å
P ×1 at 0.7792 0.1157 0.2748; neighbours 4 O at 1.50–1.59 Å
P ×1 at 0.6044 0.5017 0.6927; neighbours 4 O at 1.50–1.60 Å
O ×1 at 0.0664 0.1527 0.3164; neighbours 1 P at 1.53 Å, 1 Li at 1.99 Å, 1 V at 2.00 Å
O ×1 at 0.1749 0.0776 0.6549; neighbours 1 P at 1.53 Å, 1 V at 1.81 Å
O ×1 at 0.1522 0.5295 0.0678; neighbours 1 P at 1.50 Å, 1 Fe at 1.93 Å
O ×1 at 0.2689 0.4782 0.3746; neighbours 1 P at 1.53 Å, 1 V at 1.85 Å
O ×1 at 0.3820 0.3858 0.6919; neighbours 1 P at 1.52 Å, 1 V at 1.91 Å
O ×1 at 0.5911 0.1075 0.4277; neighbours 1 P at 1.50 Å, 1 V at 1.98 Å
O ×1 at 0.6104 0.2912 0.1539; neighbours 2 P at 1.59 Å
O ×1 at 0.4437 0.7286 0.6436; neighbours 2 P at 1.59–1.60 Å
O ×1 at 0.4134 0.9141 0.9227; neighbours 1 P at 1.52 Å, 1 Li at 1.95 Å, 1 Fe at 2.09 Å
O ×1 at 0.5372 0.6633 0.1911; neighbours 1 P at 1.51 Å, 1 Li at 1.96 Å, 1 Fe at 2.07 Å
O ×1 at 0.7201 0.5076 0.8675; neighbours 1 P at 1.50 Å, 1 Fe at 1.93 Å
O ×1 at 0.8311 0.4355 0.5539; neighbours 1 P at 1.51 Å, 1 V at 1.90 Å
O ×1 at 0.8562 0.9307 0.1627; neighbours 1 P at 1.51 Å, 1 Fe at 2.03 Å, 1 Li at 2.07 Å
O ×1 at 0.9766 0.8329 0.8112; neighbours 1 P at 1.50 Å, 1 Fe at 1.95 Å
Volume 254.6 Å³ per formula unit, formation energy −1169 kcal/mol

LiFeVP4O14
Space group P1 (No. 1), 21 atoms in the conventional cell
Cell: a = 4.821 Å, b = 6.899 Å, c = 7.881 Å, α = 89.68 °, β = 89.86 °, γ = 70.75 °
Li ×1 at 0.4465 0.8412 0.8688; neighbours 4 O at 2.01–2.21 Å
V ×1 at 0.7882 0.7251 0.4862; neighbours 6 O at 1.84–1.98 Å
Fe ×1 at 0.2030 0.2858 0.0011; neighbours 6 O at 1.95–2.06 Å
P ×1 at 0.5907 0.5192 0.1728; neighbours 4 O at 1.49–1.63 Å
P ×1 at 0.7878 0.0882 0.7681; neighbours 4 O at 1.51–1.60 Å
P ×1 at 0.2064 0.9193 0.2718; neighbours 4 O at 1.48–1.61 Å
P ×1 at 0.3918 0.4920 0.6749; neighbours 4 O at 1.50–1.59 Å
O ×1 at 0.9468 0.8491 0.3229; neighbours 1 P at 1.54 Å, 1 V at 1.84 Å
O ×1 at 0.8546 0.8960 0.6625; neighbours 1 P at 1.51 Å, 1 V at 1.92 Å
O ×1 at 0.8080 0.4827 0.0297; neighbours 1 P at 1.50 Å, 1 Fe at 1.95 Å
O ×1 at 0.7271 0.5251 0.3468; neighbours 1 P at 1.53 Å, 1 V at 1.87 Å
O ×1 at 0.5696 0.6397 0.6696; neighbours 1 P at 1.53 Å, 1 V at 1.98 Å, 1 Li at 2.06 Å
O ×1 at 0.4034 0.9119 0.4223; neighbours 1 P at 1.51 Å, 1 V at 1.94 Å
O ×1 at 0.3863 0.7546 0.1337; neighbours 2 P at 1.61–1.63 Å, 1 Li at 2.21 Å
O ×1 at 0.6172 0.2693 0.6415; neighbours 2 P at 1.59 Å
O ×1 at 0.5880 0.0795 0.9151; neighbours 1 P at 1.52 Å, 1 Li at 2.01 Å, 1 Fe at 2.05 Å
O ×1 at 0.4005 0.3869 0.1785; neighbours 1 P at 1.49 Å, 1 Fe at 1.95 Å
O ×1 at 0.2624 0.4965 0.8486; neighbours 1 P at 1.50 Å, 1 Fe at 1.97 Å
O ×1 at 0.1658 0.5301 0.5344; neighbours 1 P at 1.52 Å, 1 V at 1.91 Å
O ×1 at 0.1046 0.1165 0.1772; neighbours 1 P at 1.48 Å, 1 Fe at 1.96 Å
O ×1 at 0.0707 0.1170 0.8234; neighbours 1 P at 1.51 Å, 1 Fe at 2.06 Å, 1 Li at 2.18 Å
Volume 247.5 Å³ per formula unit, formation energy −1171 kcal/mol

LiFeVP4O14
Space group P1 (No. 1), 21 atoms in the conventional cell
Cell: a = 4.788 Å, b = 6.897 Å, c = 7.960 Å, α = 90.13 °, β = 90.73 °, γ = 107.77 °
Li ×1 at 0.1564 0.6772 0.6268; neighbours 4 O at 1.90–2.05 Å
V ×1 at 0.7747 0.2766 0.4864; neighbours 6 O at 1.83–1.99 Å
Fe ×1 at 0.2047 0.7332 0.9965; neighbours 6 O at 1.95–2.06 Å
P ×1 at 0.5934 0.4876 0.8144; neighbours 4 O at 1.49–1.60 Å
P ×1 at 0.7805 0.9146 0.2174; neighbours 4 O at 1.50–1.62 Å
P ×1 at 0.2185 0.0980 0.7111; neighbours 4 O at 1.50–1.58 Å
P ×1 at 0.3884 0.5236 0.3093; neighbours 4 O at 1.49–1.59 Å
O ×1 at 0.9606 0.1703 0.6577; neighbours 1 P at 1.52 Å, 1 V at 1.89 Å
O ×1 at 0.8586 0.1096 0.3212; neighbours 1 P at 1.52 Å, 1 V at 1.87 Å
O ×1 at 0.8117 0.5425 0.9549; neighbours 1 P at 1.49 Å, 1 Fe at 1.96 Å
O ×1 at 0.7409 0.4884 0.6438; neighbours 1 P at 1.54 Å, 1 V at 1.97 Å, 1 Li at 2.02 Å
O ×1 at 0.5821 0.3838 0.3301; neighbours 1 P at 1.54 Å, 1 V at 1.83 Å
O ×1 at 0.4093 0.0901 0.5602; neighbours 1 P at 1.53 Å, 1 V at 1.93 Å
O ×1 at 0.4049 0.2553 0.8448; neighbours 2 P at 1.58–1.60 Å
O ×1 at 0.5942 0.7473 0.3494; neighbours 2 P at 1.59–1.62 Å
O ×1 at 0.5911 0.9155 0.0657; neighbours 1 P at 1.50 Å, 1 Fe at 1.96 Å
O ×1 at 0.3832 0.6123 0.8040; neighbours 1 P at 1.51 Å, 1 Li at 1.90 Å, 1 Fe at 2.06 Å
O ×1 at 0.2676 0.5124 0.1353; neighbours 1 P at 1.49 Å, 1 Fe at 1.98 Å
O ×1 at 0.1596 0.4855 0.4466; neighbours 1 P at 1.52 Å, 1 Li at 1.95 Å, 1 V at 1.99 Å
O ×1 at 0.1212 0.8941 0.7952; neighbours 1 P at 1.50 Å, 1 Li at 2.05 Å, 1 Fe at 2.05 Å
O ×1 at 0.0538 0.8601 0.1795; neighbours 1 P at 1.50 Å, 1 Fe at 1.95 Å
Volume 250.3 Å³ per formula unit, formation energy −1176 kcal/mol

Li6Fe3VP6O24
Space group P1 (No. 1), 40 atoms in the conventional cell
Cell: a = 8.215 Å, b = 8.249 Å, c = 8.890 Å, α = 62.67 °, β = 62.76 °, γ = 60.41 °
Li ×1 at 0.0702 0.7404 0.8685; neighbours 4 O at 1.93–2.07 Å
Li ×1 at 0.3158 0.0819 0.8645; neighbours 4 O at 1.89–2.05 Å
Li ×1 at 0.7439 0.4474 0.6386; neighbours 4 O at 1.96–2.39 Å
Li ×1 at 0.6617 0.9399 0.1373; neighbours 4 O at 1.91–2.06 Å
Li ×1 at 0.9062 0.2820 0.1324; neighbours 4 O at 1.93–2.06 Å
Li ×1 at 0.2370 0.5697 0.3661; neighbours 4 O at 1.98–2.28 Å
V ×1 at 0.8421 0.8666 0.4339; neighbours 6 O at 1.90–2.05 Å
Fe ×1 at 0.1388 0.1543 0.5650; neighbours 6 O at 1.91–2.06 Å
Fe ×1 at 0.3427 0.3570 0.9560; neighbours 6 O at 1.97–2.09 Å
Fe ×1 at 0.6354 0.6661 0.0421; neighbours 6 O at 1.97–2.09 Å
P ×1 at 0.4523 0.7589 0.7459; neighbours 4 O at 1.52–1.54 Å
P ×1 at 0.7382 0.0495 0.7523; neighbours 4 O at 1.51–1.56 Å
P ×1 at 0.0311 0.4657 0.7555; neighbours 4 O at 1.52–1.54 Å
P ×1 at 0.9469 0.5543 0.2459; neighbours 4 O at 1.52–1.54 Å
P ×1 at 0.2404 0.9727 0.2474; neighbours 4 O at 1.50–1.56 Å
P ×1 at 0.5239 0.2666 0.2519; neighbours 4 O at 1.52–1.54 Å
O ×1 at 0.5039 0.2121 0.1183; neighbours 1 P at 1.54 Å, 1 Li at 1.93 Å, 1 Fe at 1.97 Å
O ×1 at 0.1433 0.5392 0.0971; neighbours 1 P at 1.54 Å, 1 Fe at 1.98 Å, 1 Li at 2.07 Å
O ×1 at 0.2438 0.8858 0.7319; neighbours 1 P at 1.53 Å, 1 Li at 1.93 Å, 1 Fe at 2.03 Å
O ×1 at 0.1927 0.1620 0.0908; neighbours 1 P at 1.56 Å, 2 Li at 1.97–2.05 Å, 1 Fe at 2.09 Å
O ×1 at 0.4849 0.5411 0.8053; neighbours 1 P at 1.54 Å, 1 Li at 1.97 Å, 1 Fe at 1.98 Å
O ×1 at 0.6070 0.7950 0.5678; neighbours 1 P at 1.52 Å, 1 V at 1.97 Å, 1 Li at 2.39 Å
O ×1 at 0.8624 0.1607 0.7153; neighbours 1 P at 1.53 Å, 1 Li at 1.96 Å, 1 Fe at 2.03 Å
O ×1 at 0.5205 0.1758 0.8079; neighbours 1 P at 1.53 Å, 1 Li at 1.96 Å, 1 Fe at 2.00 Å
O ×1 at 0.1646 0.5049 0.8016; neighbours 1 P at 1.54 Å, 1 Li at 1.97 Å, 1 Fe at 2.01 Å
O ×1 at 0.9742 0.4105 0.4245; neighbours 1 P at 1.52 Å, 1 Li at 1.99 Å, 1 Fe at 2.04 Å
O ×1 at 0.8558 0.7631 0.2584; neighbours 1 P at 1.54 Å, 1 Li at 1.91 Å, 1 V at 2.04 Å
O ×1 at 0.1941 0.0226 0.4088; neighbours 1 P at 1.50 Å, 1 Fe at 1.91 Å
O ×1 at 0.7866 0.9973 0.5907; neighbours 1 P at 1.51 Å, 1 V at 1.90 Å
O ×1 at 0.1236 0.2569 0.7446; neighbours 1 P at 1.53 Å, 1 Li at 1.89 Å, 1 Fe at 2.06 Å
O ×1 at 0.0017 0.6081 0.5773; neighbours 1 P at 1.52 Å, 1 Li at 2.00 Å, 1 V at 2.04 Å
O ×1 at 0.8123 0.5186 0.1986; neighbours 1 P at 1.53 Å, 1 Li at 1.98 Å, 1 Fe at 2.02 Å
O ×1 at 0.4576 0.8461 0.1902; neighbours 1 P at 1.53 Å, 1 Li at 1.96 Å, 1 Fe at 1.99 Å
O ×1 at 0.1148 0.8615 0.2857; neighbours 1 P at 1.53 Å, 1 Li at 2.00 Å, 1 V at 2.00 Å
O ×1 at 0.3651 0.2383 0.4290; neighbours 1 P at 1.52 Å, 1 Fe at 1.96 Å, 1 Li at 2.28 Å
O ×1 at 0.4928 0.4842 0.1901; neighbours 1 P at 1.54 Å, 1 Fe at 1.97 Å, 1 Li at 1.98 Å
O ×1 at 0.7847 0.8604 0.9094; neighbours 1 P at 1.56 Å, 2 Li at 1.97–2.06 Å, 1 Fe at 2.09 Å
O ×1 at 0.7306 0.1386 0.2685; neighbours 1 P at 1.53 Å, 1 Li at 1.93 Å, 1 V at 2.05 Å
O ×1 at 0.8344 0.4818 0.9043; neighbours 1 P at 1.54 Å, 1 Fe at 1.98 Å, 1 Li at 2.06 Å
O ×1 at 0.4730 0.8114 0.8803; neighbours 1 P at 1.54 Å, 1 Li at 1.92 Å, 1 Fe at 1.97 Å
Volume 444.1 Å³ per formula unit, formation energy −2281 kcal/mol

Li6FeV3P6O24
Space group P1 (No. 1), 40 atoms in the conventional cell
Cell: a = 8.207 Å, b = 8.247 Å, c = 8.875 Å, α = 62.87 °, β = 62.95 °, γ = 60.58 °
Li ×1 at 0.2413 0.9494 0.1343; neighbours 4 O at 1.96–2.35 Å
Li ×1 at 0.8172 0.5803 0.3629; neighbours 4 O at 1.91–2.06 Å
Li ×1 at 0.5710 0.2412 0.3702; neighbours 4 O at 1.92–2.06 Å
Li ×1 at 0.1606 0.4414 0.6374; neighbours 4 O at 1.91–2.06 Å
Li ×1 at 0.7350 0.0736 0.8640; neighbours 4 O at 1.97–2.36 Å
Li ×1 at 0.4059 0.7819 0.6318; neighbours 4 O at 1.92–2.06 Å
V ×1 at 0.8408 0.8563 0.4565; neighbours 6 O at 1.96–2.08 Å
V ×1 at 0.6364 0.6556 0.0665; neighbours 6 O at 1.90–2.05 Å
V ×1 at 0.3416 0.3665 0.9332; neighbours 6 O at 1.90–2.06 Å
Fe ×1 at 0.1350 0.1656 0.5433; neighbours 6 O at 1.96–2.10 Å
P ×1 at 0.2385 0.5485 0.2523; neighbours 4 O at 1.51–1.56 Å
P ×1 at 0.9537 0.2566 0.2462; neighbours 4 O at 1.52–1.54 Å
P ×1 at 0.5300 0.9664 0.2557; neighbours 4 O at 1.52–1.54 Å
P ×1 at 0.4480 0.0558 0.7449; neighbours 4 O at 1.52–1.54 Å
P ×1 at 0.0233 0.7658 0.7539; neighbours 4 O at 1.52–1.55 Å
P ×1 at 0.7399 0.4738 0.7469; neighbours 4 O at 1.51–1.56 Å
O ×1 at 0.6919 0.5261 0.9083; neighbours 1 P at 1.51 Å, 1 V at 1.90 Å
O ×1 at 0.4759 0.9142 0.9233; neighbours 1 P at 1.52 Å, 1 Li at 1.99 Å, 1 V at 2.05 Å
O ×1 at 0.0218 0.6749 0.3077; neighbours 1 P at 1.53 Å, 1 Li at 1.96 Å, 1 V at 2.01 Å
O ×1 at 0.8694 0.7310 0.9323; neighbours 1 P at 1.52 Å, 1 V at 1.97 Å, 1 Li at 2.36 Å
O ×1 at 0.3638 0.6601 0.2136; neighbours 1 P at 1.53 Å, 1 Li at 1.99 Å, 1 V at 2.00 Å
O ×1 at 0.2852 0.3607 0.4095; neighbours 1 P at 1.56 Å, 2 Li at 1.97–2.06 Å, 1 Fe at 2.10 Å
O ×1 at 0.9866 0.0391 0.3051; neighbours 1 P at 1.54 Å, 1 Li at 1.96 Å, 1 V at 1.99 Å
O ×1 at 0.7460 0.3833 0.2320; neighbours 1 P at 1.53 Å, 1 Li at 1.92 Å, 1 V at 2.05 Å
O ×1 at 0.6229 0.7578 0.2433; neighbours 1 P at 1.54 Å, 1 Li at 1.91 Å, 1 V at 2.04 Å
O ×1 at 0.6443 0.0419 0.5969; neighbours 1 P at 1.54 Å, 1 V at 2.00 Å, 1 Li at 2.06 Å
O ×1 at 0.3142 0.0181 0.6976; neighbours 1 P at 1.53 Å, 1 Li at 1.97 Å, 1 Fe at 2.02 Å
O ×1 at 0.9975 0.7135 0.6212; neighbours 1 P at 1.55 Å, 1 Li at 1.94 Å, 1 V at 1.96 Å
O ×1 at 0.9747 0.3097 0.3806; neighbours 1 P at 1.54 Å, 1 Li at 1.93 Å, 1 Fe at 1.96 Å
O ×1 at 0.6633 0.0031 0.3055; neighbours 1 P at 1.54 Å, 1 Li at 1.98 Å, 1 V at 1.99 Å
O ×1 at 0.3341 0.9814 0.4038; neighbours 1 P at 1.54 Å, 1 Fe at 1.99 Å, 1 Li at 2.06 Å
O ×1 at 0.3550 0.2648 0.7568; neighbours 1 P at 1.54 Å, 1 Li at 1.91 Å, 1 V at 2.03 Å
O ×1 at 0.2316 0.6381 0.7653; neighbours 1 P at 1.53 Å, 1 Li at 1.92 Å, 1 V at 2.06 Å
O ×1 at 0.9918 0.9829 0.6940; neighbours 1 P at 1.54 Å, 1 Li at 1.97 Å, 1 Fe at 1.98 Å
O ×1 at 0.6929 0.6617 0.5897; neighbours 1 P at 1.56 Å, 2 Li at 1.98–2.06 Å, 1 V at 2.08 Å
O ×1 at 0.6141 0.3629 0.7855; neighbours 1 P at 1.53 Å, 1 Li at 1.99 Å, 1 V at 2.01 Å
O ×1 at 0.1092 0.2910 0.0685; neighbours 1 P at 1.52 Å, 1 V at 1.97 Å, 1 Li at 2.35 Å
O ×1 at 0.9566 0.3470 0.6917; neighbours 1 P at 1.53 Å, 1 Li at 1.96 Å, 1 Fe at 2.00 Å
O ×1 at 0.5042 0.1098 0.0776; neighbours 1 P at 1.52 Å, 1 Li at 1.99 Å, 1 V at 2.05 Å
O ×1 at 0.2858 0.4974 0.0903; neighbours 1 P at 1.51 Å, 1 V at 1.90 Å
Volume 444.6 Å³ per formula unit, formation energy −2386 kcal/mol